# Crystal structures (calculated, ±0.05 eV/atom)

### Ni3AlC
Space group Pm-3m (No. 221), 5 atoms in the conventional cell
Cell: a = 3.760 Å
Al ×1 at 0.0000 0.0000 0.0000; neighbours 12 Ni at 2.66 Å
Ni ×3 at 0.0000 0.5000 0.5000; neighbours 2 C at 1.88 Å, 8 Ni at 2.66 Å, 4 Al at 2.66 Å
C ×1 at 0.5000 0.5000 0.5000; neighbours 6 Ni at 1.88 Å
Volume 53.2 Å³ per formula unit, formation energy -0.185 eV/atom
Same arrangement of atoms: ZnNi3N, Sm3InN, Nd3InC

### Ni12Al4C
Space group P4/mmm (No. 123), 17 atoms in the conventional cell
Cell: a = 3.664 Å, c = 13.935 Å
Al ×2 at 0.0000 0.0000 0.8603; neighbours 12 Ni at 2.46–2.67 Å
Al ×2 at 0.0000 0.0000 0.3800; neighbours 12 Ni at 2.48–2.59 Å
Ni ×2 at 0.5000 0.5000 0.8667; neighbours 1 C at 1.86 Å, 8 Ni at 2.52–2.61 Å, 4 Al at 2.59 Å
Ni ×2 at 0.5000 0.5000 0.3778; neighbours 8 Ni at 2.48–2.50 Å, 4 Al at 2.59 Å
Ni ×2 at 0.5000 0.0000 0.0000; neighbours 2 C at 1.83 Å, 8 Ni at 2.59–2.61 Å, 4 Al at 2.67 Å
Ni ×4 at 0.5000 0.0000 0.2575; neighbours 4 Al at 2.46–2.50 Å, 8 Ni at 2.48–2.59 Å
Ni ×2 at 0.5000 0.0000 0.5000; neighbours 4 Al at 2.48 Å, 8 Ni at 2.50–2.59 Å
C ×1 at 0.5000 0.5000 0.0000; neighbours 6 Ni at 1.83–1.86 Å
Volume 187.1 Å³ per formula unit, formation energy -0.367 eV/atom